## Relaxed crystal structure (computed, machine-learned potential, ±0.03 eV per atom)

CaWP4O12
Space group C2/c (No. 15), 72 atoms in the conventional cell
Cell: a = 11.883 Å, b = 8.210 Å, c = 10.795 Å, β = 118.11 °
Ca ×4 at 0.0000 0.9325 0.7500; neighbours 8 O at 2.28–2.86 Å
P ×8 at 0.1722 0.5297 0.7043; neighbours 4 O at 1.47–1.60 Å
P ×8 at 0.0107 0.7314 0.4544; neighbours 4 O at 1.46–1.59 Å
W ×4 at 0.2500 0.7500 0.0000; neighbours 4 O at 2.10–2.12 Å
O ×8 at 0.5789 0.8783 0.6766; neighbours 2 P at 1.59 Å
O ×8 at 0.1184 0.6061 0.5513; neighbours 2 P at 1.59 Å
O ×8 at 0.1486 0.6434 0.7980; neighbours 1 P at 1.50 Å, 1 W at 2.12 Å, 1 Ca at 2.86 Å
O ×8 at 0.8032 0.9735 0.7484; neighbours 1 P at 1.47 Å, 1 Ca at 2.35 Å
O ×8 at 0.9377 0.7791 0.5317; neighbours 1 P at 1.51 Å, 1 W at 2.10 Å, 1 Ca at 2.46 Å
O ×8 at 0.0685 0.8599 0.4095; neighbours 1 P at 1.46 Å, 1 Ca at 2.28 Å
Volume 232.2 Å³ per formula unit, formation energy -41.76 eV per formula unit


## Relaxed crystal structures (±0.05 eV per atom)

### Mg2Ti
Space group C2/c (No. 15), 12 atoms in the conventional cell
Cell: a = 9.100 Å, b = 5.400 Å, c = 5.619 Å, β = 117.94 °
Mg ×8 at 0.3336 0.9049 0.7545
Ti ×4 at 0.5000 0.5818 0.2500
Volume 61.0 Å³ per formula unit, formation energy 0.71 eV per formula unit

---

### BaMg6Sn
Space group Pm (No. 6), 8 atoms in the conventional cell
Cell: a = 6.331 Å, b = 4.815 Å, c = 7.388 Å, β = 99.59 °
Ba ×1 at 0.6647 0.5000 0.4683
Mg ×1 at 0.3572 0.0000 0.0736
Mg ×1 at 0.8492 0.0000 0.1736
Mg ×1 at 0.1973 0.0000 0.5122
Mg ×1 at 0.2014 0.5000 0.7879
Mg ×1 at 0.6816 0.5000 0.9559
Mg ×1 at 0.1285 0.5000 0.2324
Sn ×1 at 0.9201 0.0000 0.7960
Volume 222.0 Å³ per formula unit, formation energy -0.69 eV per formula unit

---

### Rb2SiF6
Space group Fm-3m (No. 225), 36 atoms in the conventional cell
Cell: a = 8.326 Å
Rb ×8 at 0.2500 0.7500 0.7500
Si ×4 at 0.5000 0.0000 0.0000
F ×24 at 0.5000 0.7974 0.0000
Volume 144.3 Å³ per formula unit, formation energy -31.04 eV per formula unit
Same arrangement of atoms: Rb2NiF6, Ba2RuH6, K2SiF6, Ba2OsH6

---

### GdMoO4F
Space group P2_1/c (No. 14), 28 atoms in the conventional cell
Cell: a = 5.228 Å, b = 12.366 Å, c = 6.699 Å, β = 112.92 °
Gd ×4 at 0.1390 0.5517 0.7991
Mo ×4 at 0.5781 0.3568 0.6303
O ×4 at 0.2661 0.3451 0.4109
O ×4 at 0.8053 0.0654 0.0388
O ×4 at 0.6940 0.2255 0.7097
O ×4 at 0.4930 0.5693 0.1642
F ×4 at 0.0491 0.4009 0.9637
Volume 99.7 Å³ per formula unit, formation energy -20.77 eV per formula unit

---

### Na2Ba3C4N8
Space group P2_1/c (No. 14), 68 atoms in the conventional cell
Cell: a = 6.282 Å, b = 9.974 Å, c = 17.666 Å, β = 110.51 °
Ba ×4 at 0.9132 0.1799 0.1541
Ba ×4 at 0.6058 0.3726 0.3568
Ba ×4 at 0.2658 0.1899 0.5064
Na ×4 at 0.8919 0.0209 0.3311
Na ×4 at 0.6059 0.9772 0.6700
C ×4 at 0.0602 0.1744 0.8090
C ×2 at 0.5000 0.0000 0.0000
C ×4 at 0.2433 0.6045 0.9976
C ×4 at 0.4556 0.2780 0.7002
C ×2 at 0.0000 0.5000 0.5000
N ×4 at 0.7737 0.1208 0.4356
N ×4 at 0.3462 0.3260 0.1759
N ×4 at 0.5654 0.1171 0.0110
N ×4 at 0.1079 0.4223 0.5539
N ×4 at 0.4315 0.8794 0.7722
N ×4 at 0.0567 0.5769 0.7239
N ×4 at 0.8270 0.7242 0.1625
N ×4 at 0.7391 0.0808 0.5686
Volume 259.2 Å³ per formula unit, formation energy -13.18 eV per formula unit

---

### Sm2Zr2O7
Space group C2/m (No. 12), 176 atoms in the conventional cell
Cell: a = 12.991 Å, b = 7.470 Å, c = 24.658 Å, β = 100.31 °
Sm ×4 at 0.1362 0.5000 0.8855
Sm ×8 at 0.3795 0.2458 0.8751
Sm ×4 at 0.2535 0.0000 0.7492
Sm ×2 at 0.0000 0.0000 0.0000
Sm ×4 at 0.1245 0.5000 0.3755
Sm ×8 at 0.8745 0.2504 0.3745
Sm ×2 at 0.0000 0.5000 0.5000
Zr ×8 at 0.0022 0.7473 0.7516
Zr ×4 at 0.2527 0.5000 0.7526
Zr ×4 at 0.2500 0.2500 0.0000
Zr ×4 at 0.1200 0.0000 0.8651
Zr ×2 at 0.0000 0.5000 0.0000
Zr ×4 at 0.1239 0.0000 0.3738
Zr ×4 at 0.7500 0.2500 0.5000
Zr ×2 at 0.0000 0.0000 0.5000
O ×8 at 0.0405 0.7272 0.8362
O ×4 at 0.9376 0.5000 0.7294
O ×8 at 0.1479 0.7094 0.7303
O ×8 at 0.1982 0.1950 0.9161
O ×4 at 0.2710 0.5000 0.8405
O ×4 at 0.0702 0.0000 0.7745
O ×4 at 0.7485 0.5000 0.0303
O ×8 at 0.3542 0.2856 0.7709
O ×8 at 0.4002 0.2272 0.9816
O ×4 at 0.2752 0.0000 0.8399
O ×4 at 0.0196 0.5000 0.0846
O ×8 at 0.0384 0.2112 0.3334
O ×4 at 0.9870 0.0000 0.9053
O ×8 at 0.7085 0.2886 0.4153
O ×4 at 0.7504 0.5000 0.3324
O ×4 at 0.1844 0.5000 0.4779
O ×8 at 0.8964 0.2122 0.4781
O ×4 at 0.7805 0.0000 0.3449
O ×4 at 0.0029 0.0000 0.5845
O ×4 at 0.9682 0.5000 0.4059
Volume 147.1 Å³ per formula unit, formation energy -41.88 eV per formula unit